Crystal structure (computed, machine-learned potential, ±5 kJ/mol per atom)

EuC2
Space group C2/c (No. 15), 12 atoms in the conventional cell
Cell: a = 6.897 Å, b = 4.345 Å, c = 7.574 Å, β = 106.56 °
Eu ×4 at 0.0000 0.1744 0.7500; neighbours 10 C at 2.70–3.21 Å, 12 Eu at 4.08–4.73 Å
C ×8 at 0.2181 0.6443 0.9421; neighbours 1 C at 1.26 Å, 5 Eu at 2.70–3.21 Å
Volume 54.4 Å³ per formula unit, formation energy -48 kJ/mol